# Relaxed crystal structures (calculated, machine-learned potential, ±0.03 eV/atom)

### Li3V4O3F9
Space group P1 (No. 1), 38 atoms in the conventional cell
Cell: a = 5.076 Å, b = 5.402 Å, c = 16.808 Å, α = 84.86 °, β = 81.71 °, γ = 62.04 °
Li ×1 at 0.2710 0.4077 0.0568; neighbours 2 O at 1.89–2.32 Å, 4 F at 1.90–2.30 Å
Li ×1 at 0.1320 0.3077 0.4238; neighbours 3 F at 1.93–2.27 Å, 2 O at 1.94–2.24 Å
Li ×1 at 0.0413 0.1511 0.8005; neighbours 3 F at 1.86–2.23 Å, 2 O at 1.90–2.24 Å
Li ×1 at 0.4974 0.6905 0.3069; neighbours 5 F at 1.91–2.36 Å, 1 O at 1.94 Å
Li ×1 at 0.6461 0.7614 0.9273; neighbours 3 F at 1.88–2.36 Å, 2 O at 1.93–2.25 Å
Li ×1 at 0.7598 0.9500 0.5510; neighbours 5 F at 1.90–2.32 Å, 1 O at 2.24 Å
V ×1 at 0.2402 0.2731 0.2418; neighbours 1 O at 1.79 Å, 5 F at 1.96–2.10 Å
V ×1 at 0.1079 0.1441 0.6296; neighbours 1 O at 1.78 Å, 5 F at 1.97–2.05 Å
V ×1 at 0.3891 0.3340 0.8705; neighbours 1 O at 1.80 Å, 5 F at 1.91–2.08 Å
V ×1 at 0.4891 0.5051 0.4935; neighbours 2 O at 1.87 Å, 4 F at 2.02–2.06 Å
V ×1 at 0.6639 0.6202 0.1232; neighbours 2 O at 1.84–1.92 Å, 4 F at 1.98–2.06 Å
V ×1 at 0.7518 0.7378 0.7477; neighbours 2 O at 1.82–1.98 Å, 4 F at 1.97–2.05 Å
V ×1 at 0.9959 0.9710 0.0048; neighbours 1 O at 1.81 Å, 5 F at 1.95–2.10 Å
V ×1 at 0.8869 0.8993 0.3807; neighbours 2 O at 1.85 Å, 4 F at 1.99–2.09 Å
O ×1 at 0.0403 0.4066 0.1554; neighbours 2 V at 1.79–1.84 Å, 1 Li at 1.89 Å
O ×1 at 0.0200 0.4285 0.6916; neighbours 2 V at 1.78–1.82 Å, 1 Li at 2.24 Å
O ×1 at 0.2696 0.6492 0.4056; neighbours 2 V at 1.86 Å, 2 Li at 1.94–2.24 Å
O ×1 at 0.4428 0.0300 0.8203; neighbours 2 V at 1.80–1.98 Å, 2 Li at 1.90–2.25 Å
O ×1 at 0.8125 0.1993 0.4417; neighbours 2 V at 1.85 Å, 2 Li at 1.94–2.24 Å
O ×1 at 0.8061 0.7552 0.0255; neighbours 2 V at 1.81–1.92 Å, 2 Li at 1.93–2.32 Å
F ×1 at 0.0686 0.0221 0.2823; neighbours 2 V at 1.96–1.99 Å, 1 Li at 2.14 Å
F ×1 at 0.2737 0.2691 0.5270; neighbours 2 Li at 1.93–2.32 Å, 2 V at 2.01–2.03 Å
F ×1 at 0.4655 0.0914 0.3434; neighbours 2 Li at 1.96–2.23 Å, 2 V at 2.06–2.10 Å
F ×1 at 0.2419 0.8073 0.0933; neighbours 2 V at 1.95–2.01 Å, 1 Li at 2.23 Å
F ×1 at 0.2470 0.1904 0.9743; neighbours 2 Li at 1.95–2.36 Å, 2 V at 2.02–2.10 Å
F ×1 at 0.4761 0.4854 0.2230; neighbours 1 Li at 1.91 Å, 2 V at 1.99–2.06 Å
F ×1 at 0.1704 0.8094 0.5666; neighbours 1 Li at 1.90 Å, 2 V at 2.03–2.05 Å
F ×1 at 0.6823 0.3021 0.0608; neighbours 1 Li at 1.90 Å, 2 V at 1.95–2.05 Å
F ×1 at 0.3398 0.6490 0.9428; neighbours 2 Li at 1.90–2.30 Å, 2 V at 2.03–2.08 Å
F ×1 at 0.5750 0.9382 0.1905; neighbours 2 V at 1.97 Å, 1 Li at 2.36 Å
F ×1 at 0.5194 0.5240 0.7852; neighbours 2 V at 1.91–2.01 Å
F ×1 at 0.7062 0.3145 0.5933; neighbours 2 V at 1.97–2.06 Å, 1 Li at 2.04 Å
F ×1 at 0.5320 0.9105 0.6499; neighbours 1 Li at 1.94 Å, 2 V at 1.98–2.02 Å
F ×1 at 0.8128 0.1255 0.9010; neighbours 1 Li at 1.94 Å, 2 V at 2.02 Å
F ×1 at 0.7157 0.7335 0.4755; neighbours 1 Li at 1.90 Å, 2 V at 2.02–2.04 Å
F ×1 at 0.9162 0.5722 0.3162; neighbours 2 Li at 1.94–2.27 Å, 2 V at 2.04–2.09 Å
F ×1 at 0.9611 0.5562 0.8485; neighbours 2 Li at 1.88–2.23 Å, 2 V at 2.00–2.05 Å
F ×1 at 0.9732 0.9597 0.7254; neighbours 1 Li at 1.86 Å, 2 V at 1.97–2.02 Å
Volume 201.3 Å³ per formula unit, formation energy -2.940 eV/atom

### LiV4O5F7
Space group P1 (No. 1), 17 atoms in the conventional cell
Cell: a = 4.930 Å, b = 5.225 Å, c = 8.857 Å, α = 72.88 °, β = 89.30 °, γ = 63.08 °
Li ×1 at 0.5637 0.8810 0.8620; neighbours 3 F at 1.92–2.25 Å, 3 O at 1.93–2.20 Å
V ×1 at 0.0039 0.9934 0.0114; neighbours 2 O at 1.76–1.77 Å, 4 F at 1.91–2.06 Å
V ×1 at 0.2085 0.5134 0.7497; neighbours 3 O at 1.64–2.02 Å, 3 F at 1.94–2.03 Å
V ×1 at 0.4891 0.9838 0.4959; neighbours 3 O at 1.63–2.03 Å, 3 F at 1.91–1.98 Å
V ×1 at 0.7930 0.4903 0.2478; neighbours 2 O at 1.64–1.90 Å, 4 F at 1.93–2.04 Å
O ×1 at 0.1655 0.2290 0.9210; neighbours 2 V at 1.76–1.87 Å, 1 Li at 2.18 Å
O ×1 at 0.3576 0.7469 0.5763; neighbours 2 V at 1.63–2.02 Å
O ×1 at 0.1562 0.2625 0.3210; neighbours 2 V at 1.64–1.94 Å
O ×1 at 0.8463 0.7544 0.6768; neighbours 2 V at 1.64–2.03 Å, 1 Li at 2.20 Å
O ×1 at 0.8254 0.7571 0.0581; neighbours 2 V at 1.77–1.90 Å, 1 Li at 1.93 Å
F ×1 at 0.2726 0.7266 0.8814; neighbours 1 Li at 1.92 Å, 2 V at 1.95–2.06 Å
F ×1 at 0.6663 0.2318 0.8205; neighbours 2 V at 2.03 Å, 1 Li at 2.05 Å
F ×1 at 0.2762 0.2336 0.6323; neighbours 2 V at 1.94–1.98 Å, 1 Li at 2.25 Å
F ×1 at 0.7418 0.7735 0.3626; neighbours 2 V at 1.91–1.96 Å
F ×1 at 0.3275 0.7482 0.1865; neighbours 2 V at 1.91–2.04 Å
F ×1 at 0.6583 0.2682 0.4274; neighbours 2 V at 1.96 Å
F ×1 at 0.7503 0.2566 0.1249; neighbours 2 V at 1.92 Å
Volume 192.4 Å³ per formula unit, formation energy -2.785 eV/atom

### Li11V6O5F19
Space group P1 (No. 1), 41 atoms in the conventional cell
Cell: a = 4.951 Å, b = 5.395 Å, c = 15.867 Å, α = 98.77 °, β = 90.15 °, γ = 91.59 °
Li ×1 at 0.5181 0.2570 0.8016; neighbours 4 F at 1.86–1.99 Å
Li ×1 at 0.5414 0.2748 0.5585; neighbours 2 F at 1.84–1.90 Å, 2 O at 1.95–2.03 Å
Li ×1 at 0.9786 0.0230 0.2161; neighbours 5 F at 1.82–2.19 Å
Li ×1 at 0.9869 0.4049 0.8981; neighbours 3 F at 1.85–1.95 Å, 1 O at 1.98 Å
Li ×1 at 0.4897 0.1639 0.1184; neighbours 4 F at 1.84–2.32 Å, 1 O at 2.08 Å
Li ×1 at 0.0250 0.2501 0.4473; neighbours 3 F at 1.80–2.22 Å, 1 O at 1.98 Å
Li ×1 at 0.9895 0.7678 0.7994; neighbours 4 F at 1.84–2.00 Å
Li ×1 at 0.9597 0.7697 0.5564; neighbours 2 F at 1.83–1.92 Å, 2 O at 1.98–2.00 Å
Li ×1 at 0.5247 0.8335 0.8846; neighbours 4 F at 1.85–2.21 Å, 1 O at 1.99 Å
Li ×1 at 0.0505 0.5450 0.1091; neighbours 3 F at 1.82–2.11 Å, 1 O at 1.94 Å
Li ×1 at 0.4779 0.7951 0.4471; neighbours 4 F at 1.80–2.17 Å, 1 O at 2.16 Å
V ×1 at 0.9837 0.3454 0.6627; neighbours 2 O at 1.85–1.89 Å, 4 F at 2.00–2.05 Å
V ×1 at 0.4816 0.1641 0.3333; neighbours 1 O at 1.85 Å, 5 F at 1.93–2.01 Å
V ×1 at 0.0063 0.9909 0.9993; neighbours 2 O at 1.91 Å, 4 F at 1.95–2.05 Å
V ×1 at 0.5137 0.4936 0.9995; neighbours 2 O at 1.90–1.93 Å, 4 F at 1.91–2.04 Å
V ×1 at 0.5269 0.8421 0.6613; neighbours 2 O at 1.86 Å, 4 F at 2.00–2.10 Å
V ×1 at 0.0049 0.6825 0.3331; neighbours 1 O at 1.86 Å, 5 F at 1.89–2.03 Å
O ×1 at 0.7782 0.0609 0.6211; neighbours 2 V at 1.85–1.87 Å, 2 Li at 1.98–2.03 Å
O ×1 at 0.7317 0.5618 0.6248; neighbours 2 V at 1.86–1.89 Å, 2 Li at 1.95–2.00 Å
O ×1 at 0.7933 0.6963 0.9570; neighbours 2 V at 1.92 Å, 2 Li at 1.98 Å
O ×1 at 0.2266 0.2863 0.0319; neighbours 2 V at 1.90 Å, 2 Li at 1.94–2.08 Å
O ×1 at 0.2017 0.9766 0.3721; neighbours 2 V at 1.85 Å, 2 Li at 1.98–2.16 Å
F ×1 at 0.7225 0.1892 0.9449; neighbours 2 Li at 1.95–2.21 Å, 2 V at 2.04 Å
F ×1 at 0.2947 0.1541 0.7064; neighbours 1 Li at 1.87 Å, 2 V at 2.05–2.10 Å
F ×1 at 0.6589 0.1655 0.4452; neighbours 3 Li at 1.86–2.17 Å, 1 V at 1.98 Å
F ×1 at 0.8317 0.0139 0.1104; neighbours 2 Li at 1.82–1.89 Å, 1 V at 1.95 Å
F ×1 at 0.3258 0.1700 0.2223; neighbours 2 Li at 1.84–1.87 Å, 1 V at 1.93 Å
F ×1 at 0.3471 0.4896 0.8832; neighbours 3 Li at 1.85–2.03 Å, 1 V at 2.02 Å
F ×1 at 0.1771 0.3267 0.5514; neighbours 2 Li at 1.80–1.84 Å, 1 V at 2.00 Å
F ×1 at 0.8504 0.4132 0.7860; neighbours 3 Li at 1.86–2.00 Å, 1 V at 2.05 Å
F ×1 at 0.8119 0.3452 0.2977; neighbours 2 V at 2.01–2.03 Å, 1 Li at 2.19 Å
F ×1 at 0.2996 0.4851 0.3793; neighbours 2 V at 2.01–2.03 Å, 2 Li at 2.02–2.22 Å
F ×1 at 0.2189 0.6560 0.7094; neighbours 1 Li at 1.86 Å, 2 V at 2.02–2.05 Å
F ×1 at 0.6853 0.4792 0.1062; neighbours 2 Li at 1.83–1.97 Å, 1 V at 1.91 Å
F ×1 at 0.1809 0.9684 0.8848; neighbours 2 Li at 1.84–1.87 Å, 1 V at 2.00 Å
F ×1 at 0.8316 0.6667 0.4420; neighbours 2 Li at 1.90–1.92 Å, 1 V at 1.94 Å
F ×1 at 0.1221 0.6773 0.2195; neighbours 2 Li at 1.82–2.02 Å, 1 V at 1.89 Å
F ×1 at 0.6650 0.9134 0.7838; neighbours 3 Li at 1.84–1.99 Å, 1 V at 2.03 Å
F ×1 at 0.3263 0.8231 0.5508; neighbours 2 Li at 1.80–1.83 Å, 1 V at 2.00 Å
F ×1 at 0.7005 0.8694 0.2917; neighbours 2 V at 1.98–2.00 Å, 1 Li at 2.07 Å
F ×1 at 0.2919 0.7929 0.0490; neighbours 2 V at 2.02 Å, 2 Li at 2.11–2.32 Å
Volume 418.7 Å³ per formula unit, formation energy -2.992 eV/atom

### Li5VO4F
Space group Cm (No. 8), 22 atoms in the conventional cell
Cell: a = 9.224 Å, b = 3.943 Å, c = 5.681 Å, β = 107.82 °
Li ×2 at 0.3301 0.0000 0.1113; neighbours 5 O at 2.00–2.09 Å
Li ×2 at 0.3060 0.0000 0.6579; neighbours 3 O at 1.92–2.21 Å, 2 F at 2.00 Å
Li ×2 at 0.2084 0.5000 0.3039; neighbours 4 O at 1.92–2.14 Å, 1 F at 1.96 Å
Li ×2 at 0.1836 0.5000 0.8537; neighbours 4 O at 1.96–2.00 Å, 1 F at 2.10 Å
Li ×2 at 0.0133 0.0000 0.4791; neighbours 3 O at 1.90–1.99 Å, 1 F at 2.11 Å
V ×2 at 0.0235 0.0000 0.0150; neighbours 5 O at 1.83–1.98 Å, 1 F at 2.25 Å
O ×2 at 0.3661 0.5000 0.1469; neighbours 1 V at 1.83 Å, 5 Li at 1.92–2.00 Å
O ×2 at 0.0107 0.5000 0.9869; neighbours 4 Li at 1.96–2.21 Å, 2 V at 1.98 Å
O ×2 at 0.1750 0.0000 0.3133; neighbours 1 V at 1.84 Å, 5 Li at 1.96–2.09 Å
O ×2 at 0.1456 0.0000 0.8093; neighbours 1 V at 1.85 Å, 5 Li at 1.90–2.01 Å
F ×2 at 0.3392 0.5000 0.6493; neighbours 5 Li at 1.96–2.11 Å, 1 V at 2.25 Å
Volume 98.4 Å³ per formula unit, formation energy -2.459 eV/atom

### Li5V6O5F19
Space group P1 (No. 1), 35 atoms in the conventional cell
Cell: a = 5.200 Å, b = 5.266 Å, c = 16.090 Å, α = 80.77 °, β = 89.74 °, γ = 89.85 °
Li ×1 at 0.2305 0.1805 0.1789; neighbours 5 F at 1.85–2.25 Å
Li ×1 at 0.2158 0.5058 0.5065; neighbours 4 F at 1.92–1.98 Å
Li ×1 at 0.7580 0.6763 0.1630; neighbours 4 F at 1.92–2.16 Å, 1 O at 2.16 Å
Li ×1 at 0.2454 0.8060 0.8422; neighbours 4 F at 1.83–1.97 Å
Li ×1 at 0.7394 0.9651 0.4847; neighbours 5 F at 1.86–2.17 Å
V ×1 at 0.0319 0.0381 0.0085; neighbours 2 O at 1.61–2.22 Å, 4 F at 1.84–1.93 Å
V ×1 at 0.4921 0.1538 0.6589; neighbours 5 F at 1.76–1.94 Å, 1 O at 1.92 Å
V ×1 at 0.9469 0.3406 0.3388; neighbours 2 O at 1.63–1.96 Å, 4 F at 1.89–2.07 Å
V ×1 at 0.4446 0.8070 0.3341; neighbours 2 O at 1.62–1.98 Å, 4 F at 1.86–2.07 Å
V ×1 at 0.9657 0.6757 0.6620; neighbours 1 O at 1.64 Å, 5 F at 1.81–2.10 Å
V ×1 at 0.5446 0.5243 0.0122; neighbours 2 O at 1.62–2.19 Å, 4 F at 1.84–1.93 Å
O ×1 at 0.1951 0.2983 0.0043; neighbours 2 V at 1.61–2.19 Å
O ×1 at 0.6985 0.5228 0.3477; neighbours 2 V at 1.63–1.98 Å
O ×1 at 0.1972 0.6216 0.3305; neighbours 2 V at 1.62–1.96 Å
O ×1 at 0.8028 0.6776 0.0295; neighbours 2 V at 1.62–2.22 Å, 1 Li at 2.16 Å
O ×1 at 0.7156 0.8585 0.6738; neighbours 2 V at 1.64–1.92 Å
F ×1 at 0.7684 0.0137 0.3563; neighbours 2 V at 1.94–2.07 Å, 1 Li at 2.05 Å
F ×1 at 0.2684 0.1322 0.3150; neighbours 2 V at 1.92–2.07 Å, 1 Li at 2.17 Å
F ×1 at 0.0164 0.9811 0.8985; neighbours 1 Li at 1.83 Å, 1 V at 1.84 Å
F ×1 at 0.4781 0.4091 0.1295; neighbours 2 Li at 1.85–2.16 Å, 1 V at 1.92 Å
F ×1 at 0.0389 0.2517 0.4532; neighbours 1 V at 1.89 Å, 2 Li at 1.94–2.17 Å
F ×1 at 0.3914 0.0977 0.7650; neighbours 1 V at 1.76 Å, 1 Li at 1.97 Å
F ×1 at 0.9490 0.3874 0.2195; neighbours 1 V at 1.90 Å, 2 Li at 1.92–1.99 Å
F ×1 at 0.5659 0.2002 0.5457; neighbours 1 V at 1.84 Å, 1 Li at 1.92 Å
F ×1 at 0.7818 0.3513 0.6803; neighbours 2 V at 1.90–1.94 Å
F ×1 at 0.6968 0.1970 0.0004; neighbours 2 V at 1.93 Å
F ×1 at 0.3110 0.7982 0.0234; neighbours 2 V at 1.91 Å
F ×1 at 0.2777 0.4564 0.6296; neighbours 2 V at 1.94–2.10 Å, 1 Li at 1.98 Å
F ×1 at 0.1046 0.6139 0.7665; neighbours 1 V at 1.81 Å, 1 Li at 1.86 Å
F ×1 at 0.4355 0.7793 0.4546; neighbours 1 V at 1.92 Å, 2 Li at 1.92–1.96 Å
F ×1 at 0.9997 0.9649 0.1296; neighbours 2 Li at 1.91–1.98 Å, 1 V at 1.93 Å
F ×1 at 0.5297 0.8783 0.2202; neighbours 1 V at 1.86 Å, 2 Li at 1.92–2.25 Å
F ×1 at 0.4982 0.6045 0.8975; neighbours 1 Li at 1.83 Å, 1 V at 1.84 Å
F ×1 at 0.9270 0.6910 0.5425; neighbours 2 Li at 1.86–1.93 Å, 1 V at 1.92 Å
F ×1 at 0.2051 0.9566 0.6323; neighbours 2 V at 1.91–1.93 Å
Volume 434.9 Å³ per formula unit, formation energy -2.937 eV/atom

### Li8VO5F
Space group P1 (No. 1), 15 atoms in the conventional cell
Cell: a = 5.313 Å, b = 5.331 Å, c = 5.834 Å, α = 90.53 °, β = 116.58 °, γ = 118.55 °
Li ×1 at 0.2420 0.4810 0.3629; neighbours 3 O at 1.87–1.98 Å, 1 F at 1.91 Å
Li ×1 at 0.1298 0.2344 0.6512; neighbours 4 O at 1.85–2.07 Å
Li ×1 at 0.4066 0.8936 0.6408; neighbours 4 O at 1.88–2.03 Å
Li ×1 at 0.7133 0.3447 0.0071; neighbours 5 O at 2.03–2.48 Å, 1 F at 2.33 Å
Li ×1 at 0.3146 0.6830 0.9654; neighbours 5 O at 1.97–2.32 Å
Li ×1 at 0.5890 0.0926 0.3596; neighbours 3 O at 1.85–2.02 Å, 1 F at 1.94 Å
Li ×1 at 0.8861 0.7810 0.3627; neighbours 3 O at 1.87–1.97 Å, 1 F at 1.90 Å
Li ×1 at 0.7539 0.5173 0.6534; neighbours 3 O at 1.85–1.89 Å, 1 F at 1.96 Å
V ×1 at 0.9733 0.9797 0.9861; neighbours 5 O at 2.00–2.03 Å, 1 F at 2.30 Å
O ×1 at 0.5135 0.6035 0.7589; neighbours 6 Li at 1.85–2.28 Å, 1 V at 2.03 Å
O ×1 at 0.8547 0.0912 0.2368; neighbours 6 Li at 1.85–2.32 Å, 1 V at 2.01 Å
O ×1 at 0.1516 0.7660 0.2345; neighbours 6 Li at 1.87–2.23 Å, 1 V at 2.03 Å
O ×1 at 0.8419 0.2292 0.7632; neighbours 6 Li at 1.85–2.25 Å, 1 V at 2.01 Å
O ×1 at 0.1325 0.9037 0.7563; neighbours 6 Li at 1.88–2.48 Å, 1 V at 2.00 Å
F ×1 at 0.4970 0.3991 0.2610; neighbours 5 Li at 1.90–2.33 Å, 1 V at 2.30 Å
Volume 124.5 Å³ per formula unit, formation energy -2.285 eV/atom

### Li3V3O5F3
Space group P1 (No. 1), 14 atoms in the conventional cell
Cell: a = 5.761 Å, b = 5.843 Å, c = 5.864 Å, α = 90.08 °, β = 119.02 °, γ = 118.95 °
Li ×1 at 0.7592 0.0287 0.7353; neighbours 3 O at 1.93–1.98 Å, 1 F at 1.95 Å
Li ×1 at 0.2453 0.2192 0.5284; neighbours 2 O at 1.92–1.99 Å, 2 F at 1.96–1.98 Å
Li ×1 at 0.9919 0.6209 0.1198; neighbours 4 O at 2.01–2.10 Å, 2 F at 2.08–2.10 Å
V ×1 at 0.0175 0.6354 0.6269; neighbours 3 O at 1.90–1.97 Å, 3 F at 2.03–2.11 Å, 1 V at 2.80 Å
V ×1 at 0.4959 0.6438 0.1041; neighbours 5 O at 1.86–1.94 Å, 1 F at 2.27 Å, 2 V at 2.74–2.80 Å
V ×1 at 0.5022 0.1158 0.1231; neighbours 3 O at 1.90–1.99 Å, 3 F at 2.00–2.09 Å, 1 V at 2.74 Å
O ×1 at 0.4855 0.8687 0.8725; neighbours 3 V at 1.89–1.99 Å, 1 Li at 1.95 Å
O ×1 at 0.0340 0.4249 0.8742; neighbours 2 V at 1.90–1.94 Å, 2 Li at 1.93–2.01 Å
O ×1 at 0.5050 0.3790 0.9337; neighbours 2 V at 1.88–1.90 Å, 2 Li at 1.99–2.06 Å
O ×1 at 0.4908 0.8628 0.3309; neighbours 2 V at 1.86–1.91 Å, 2 Li at 1.98–2.10 Å
O ×1 at 0.9528 0.8274 0.3662; neighbours 2 V at 1.90–1.94 Å, 2 Li at 1.92–2.04 Å
F ×1 at 0.9790 0.3653 0.3709; neighbours 2 Li at 1.96–2.10 Å, 2 V at 2.01–2.03 Å
F ×1 at 0.0254 0.8828 0.8816; neighbours 2 Li at 1.95–2.08 Å, 2 V at 2.00–2.05 Å
F ×1 at 0.5155 0.3751 0.3826; neighbours 1 Li at 1.98 Å, 3 V at 2.09–2.27 Å
Volume 143.7 Å³ per formula unit, formation energy -2.642 eV/atom

### Li2VO2F
Space group P1 (No. 1), 24 atoms in the conventional cell
Cell: a = 2.935 Å, b = 8.768 Å, c = 8.878 Å, α = 69.96 °, β = 89.93 °, γ = 90.00 °
Li ×1 at 0.0005 0.7431 0.1226; neighbours 5 O at 1.87–2.43 Å, 1 F at 2.25 Å
Li ×1 at 0.9994 0.2652 0.5841; neighbours 4 F at 1.86–2.17 Å, 2 O at 2.16–2.23 Å
Li ×1 at 0.9986 0.7431 0.3810; neighbours 3 O at 1.85–2.23 Å, 1 F at 2.12 Å
Li ×1 at 0.0002 0.2473 0.9135; neighbours 3 F at 1.94–2.09 Å, 3 O at 2.10–2.18 Å
Li ×1 at 0.5006 0.5264 0.3312; neighbours 4 O at 1.83–2.39 Å, 2 F at 2.12 Å
Li ×1 at 0.5000 0.9710 0.1662; neighbours 4 O at 1.83–2.38 Å, 2 F at 2.09 Å
Li ×1 at 0.5013 0.4953 0.6584; neighbours 3 F at 1.96–2.08 Å, 3 O at 2.20–2.26 Å
Li ×1 at 0.5015 0.9986 0.8669; neighbours 4 F at 1.85–2.35 Å, 1 O at 2.11 Å
V ×1 at 0.0012 0.7431 0.7558; neighbours 5 O at 1.98 Å, 1 F at 2.14 Å, 2 V at 2.86 Å
V ×1 at 0.0060 0.2543 0.2456; neighbours 6 O at 1.95–2.08 Å, 1 V at 2.84 Å
V ×1 at 0.4826 0.0007 0.4793; neighbours 4 O at 1.89–1.98 Å, 2 F at 2.14–2.16 Å, 1 V at 2.84 Å
V ×1 at 0.5004 0.5011 0.0001; neighbours 6 O at 2.00–2.04 Å, 2 V at 2.86 Å
O ×1 at 0.9946 0.4907 0.1579; neighbours 3 V at 1.95–2.02 Å, 3 Li at 2.13–2.24 Å
O ×1 at 0.0034 0.0096 0.3352; neighbours 3 V at 1.89–2.02 Å, 3 Li at 2.20–2.23 Å
O ×1 at 0.0053 0.5022 0.8413; neighbours 3 V at 1.99–2.04 Å, 3 Li at 2.10–2.21 Å
O ×1 at 0.4998 0.7472 0.9039; neighbours 3 V at 1.98–2.03 Å, 3 Li at 2.11–2.43 Å
O ×1 at 0.5037 0.7672 0.5995; neighbours 3 V at 1.96–1.98 Å, 1 Li at 2.26 Å
O ×1 at 0.4940 0.2587 0.0888; neighbours 3 V at 1.99–2.04 Å, 3 Li at 2.15–2.38 Å
O ×1 at 0.5170 0.2372 0.4122; neighbours 3 V at 1.95–2.08 Å, 3 Li at 2.16–2.39 Å
O ×1 at 0.5000 0.7490 0.2513; neighbours 6 Li at 1.83–1.87 Å
F ×1 at 0.9878 0.0028 0.6556; neighbours 3 V at 2.14–2.16 Å, 2 Li at 2.17–2.35 Å
F ×1 at 0.0003 0.0122 0.9893; neighbours 6 Li at 1.85–2.25 Å
F ×1 at 0.0022 0.4912 0.5128; neighbours 6 Li at 1.86–2.13 Å
F ×1 at 0.4996 0.2429 0.7476; neighbours 6 Li at 2.02–2.09 Å
Volume 53.7 Å³ per formula unit, formation energy -2.631 eV/atom